## ZrMnSi2 polymorphs (calculated, ±3 kJ/mol)

A) Immm, 58.1 Å³ per formula unit, energy above the lowest 0.0 kJ/mol
   Zr: 7 to 8 Si at 2.71–2.89 Å, 4 to 6 Mn at 2.98–3.14 Å, 4 to 5 Zr at 3.27–4.06 Å
   Mn: 6 Si at 2.35–2.49 Å, 0 to 2 Mn at 2.57 Å, 4 to 6 Zr at 2.98–3.14 Å
   Si: 2 to 4 Mn at 2.35–2.49 Å, 0 to 2 Si at 2.34–2.65 Å, 3 to 6 Zr at 2.71–2.89 Å

B) Pbam, 58.2 Å³ per formula unit, energy above the lowest 2.1 kJ/mol
   Zr: 7 to 8 Si at 2.72–2.88 Å, 4 to 6 Mn at 2.98–3.08 Å, 4 to 5 Zr at 3.27–3.97 Å
   Mn: 6 Si at 2.35–2.49 Å, 1 to 2 Mn at 2.59 Å, 4 to 5 Zr at 2.98–3.08 Å
   Si: 0 to 1 Si at 2.34–2.55 Å, 2 to 4 Mn at 2.35–2.49 Å, 2 to 6 Zr at 2.72–2.88 Å